Mixtures of solids and their lowest-energy products at 0 K (computed)

MgBr2 + NbBr5: no products of lower energy found

CrF3 + WF6: no products of lower energy found

PrI3 + NiI2: no products of lower energy found

As2Te3 + SiTe2 ⟶ 5 Te + SiAs2
Formation energies (eV): As2Te3 -0.04; SiTe2 0.08; Te 0.00; SiAs2 -0.27.
ΔE = 5×(0.00) + 1×(-0.27) − 1×(-0.04) − 1×(0.08) = -0.31 ± 0.3 eV

TbF3 + Sn: no products of lower energy found

CdI2 + Pt: no products of lower energy found

BeBr2 + Hg: no products of lower energy found

HfSe2 + Na2Se: no products of lower energy found

SrSe + Tm: no products of lower energy found

3 SnCl2 + 3 TcCl4 ⟶ Tc + 3 SnCl4 + 2 TcCl3
Formation energies (eV): SnCl2 -3.461; TcCl4 -4.031; Tc 0.000; SnCl4 -5.674; TcCl3 -3.223.
ΔE = 1×(0.000) + 3×(-5.674) + 2×(-3.223) − 3×(-3.461) − 3×(-4.031) ≈ -0.99 ± 0.5 eV

* * *

ZrSe2 + HgSe: no products of lower energy found

2 PBr3 + 3 Cd ⟶ 2 P + 3 CdBr2
Formation energies (kJ/mol): PBr3 -158.1; Cd 0.0; P 0.0; CdBr2 -305.3.
ΔE = 2×(0.0) + 3×(-305.3) − 2×(-158.1) − 3×(0.0) ≈ -600 ± 20 kJ/mol

ZnF2 + TlF3: no products of lower energy found

Sm2S3 + 2 Na ⟶ Na2S + 2 SmS
Formation energies (kJ/mol): Sm2S3 -1152; Na 0; Na2S -372; SmS -464.
ΔE = 1×(-372) + 2×(-464) − 1×(-1152) − 2×(0) = -148 ± 20 kJ/mol

2 PtCl2 + SbCl5 ⟶ 2 PtCl3 + SbCl3
Formation energies (kJ/mol): PtCl2 -132.4; SbCl5 -468.9; PtCl3 -190.9; SbCl3 -391.0.
ΔE = 2×(-190.9) + 1×(-391.0) − 2×(-132.4) − 1×(-468.9) ≈ -39 ± 8 kJ/mol

3 TiI4 + 4 Nd ⟶ 3 Ti + 4 NdI3
Formation energies (kJ/mol): TiI4 -388; Nd 0; Ti 0; NdI3 -594.
ΔE = 3×(0) + 4×(-594) − 3×(-388) − 4×(0) = -1212 ± 40 kJ/mol

5 CdF2 + 2 Ta ⟶ 5 Cd + 2 TaF5
Formation energies (kJ/mol): CdF2 -705.4; Ta 0.0; Cd 0.0; TaF5 -1923.6.
ΔE = 5×(0.0) + 2×(-1923.6) − 5×(-705.4) − 2×(0.0) ≈ -320 ± 30 kJ/mol

AsCl3 + Sc ⟶ As + ScCl3
Formation energies (kJ/mol): AsCl3 -326; Sc 0; As 0; ScCl3 -951.
ΔE = 1×(0) + 1×(-951) − 1×(-326) − 1×(0) = -625 ± 10 kJ/mol

* * *

MgSe + 2 Cs -> Mg + Cs2Se   -19 ± 4 kcal/mol
RhF3 + TcF4: no products of lower energy found
PuO2 + Y2O3: no products of lower energy found
PbCl2 + NaCl: no products of lower energy found

* * *

5 Cr2S3 + 10 Sm = 9 Cr + 3 Sm3S4 + SmCrS3   -36.94 ± 1.2 eV
Ta2O5 + Nb2O5: no products of lower energy found
3 IrF4 + 9 CeF3 = 2 Ir + 9 CeF4 + IrF3   -2.97 ± 0.8 eV

* * *

CdTe + Tl2Te: no products of lower energy found
2 ZrS2 + 6 PuS2 ⟶ S + 3 Pu2S3 + 2 ZrS3   -1.09 ± 2 eV
3 MgF2 + 2 Y ⟶ 3 Mg + 2 YF3   -0.90 ± 0.2 eV
PrN + Zr3N4: no products of lower energy found

* * *

NbBr5 + Ir: no products of lower energy found

IrI3 + TbI3: no products of lower energy found